Mixtures of solids and their lowest-energy products at 0 K (computed, machine-learned potential)

BaTe + La: no products of lower energy found
OsS2 + 2 Be = Os + 2 BeS   -3.90 ± 0.17 eV
Sm2Te3 + PbTe: no products of lower energy found
IrI3 + BiI3: no products of lower energy found
CsBr + Nb: no products of lower energy found
RuF3 + PdF2: no products of lower energy found
MoSe2 + 4 Rb = Mo + 2 Rb2Se   -5.21 ± 0.3 eV
EuSe + MgSe: no products of lower energy found

* * *

BaTe + Cs: no products of lower energy found

BeTe + Nd2Te3: no products of lower energy found

Tm2Te3 + BaTe ⟶ BaTm2Te4
Formation energies (eV): Tm2Te3 -8.11; BaTe -4.20; BaTm2Te4 -12.67.
ΔE = 1×(-12.67) − 1×(-8.11) − 1×(-4.20) = -0.36 ± 0.2 eV

PmI3 + HfI4: no products of lower energy found

* * *

2 BaTe + MnTe -> Ba2MnTe3   -0.15 ± 0.18 eV
4 Sb2O3 + 12 Co -> 4 CoSb + CoSb2 + Co7Sb2O12   -2.80 ± 0.6 eV
Ac2O3 + Ir: no products of lower energy found
PbI2 + Mg -> Pb + MgI2   -2.00 ± 0.08 eV
EuBr2 + SnBr2: no products of lower energy found
PbBr2 + PaBr5: no products of lower energy found
Nd2O3 + 3 Nb2O5 -> 2 NdNb3O9   -2.37 ± 0.4 eV
20 CeTe2 + Ir -> 2 Ce10Te19 + IrTe2   -0.70 ± 1.5 eV